## Reactions of Fe2O3 with oxides of the lanthanides (computed, from a machine-learned potential, ±8 kcal/mol)

element: La, Pr, Nd, Sm, Eu, Gd, Tb, Dy, Ho, Er, Tm, Lu
reaction: 3 La2O3 + 5 Fe2O3 = 2 La3Fe5O12, 3 Pr2O3 + 5 Fe2O3 = 2 Pr3Fe5O12, 3 Nd2O3 + 5 Fe2O3 = 2 Nd3Fe5O12, 3 Sm2O3 + 5 Fe2O3 = 2 Sm3Fe5O12, 3 Eu2O3 + 5 Fe2O3 = 2 Eu3Fe5O12, 3 Gd2O3 + 5 Fe2O3 = 2 Gd3Fe5O12, 3 Tb2O3 + 5 Fe2O3 = 2 Tb3Fe5O12, 3 Dy2O3 + 5 Fe2O3 = 2 Dy3Fe5O12, 3 Ho2O3 + 5 Fe2O3 = 2 Ho3Fe5O12, 3 Er2O3 + 5 Fe2O3 = 2 Er3Fe5O12, 3 Tm2O3 + 5 Fe2O3 = 2 Tm3Fe5O12, 3 Lu2O3 + 5 Fe2O3 = 2 Lu3Fe5O12
energy per formula unit of product (kcal/mol): -32, -30, -31, -26, -18, -23, -21, -19, -16, -15, -12, -1

* * *

## Reactions of Ga2O3 with oxides of the lanthanides

element,reaction,reaction energy per formula unit formed (kcal/mol),change in volume (%)
La,3 La2O3 + 5 Ga2O3 → 2 La3Ga5O12,-34,-0.3
Pr,3 Pr2O3 + 5 Ga2O3 → 2 Pr3Ga5O12,-35,-5.3
Nd,3 Nd2O3 + 5 Ga2O3 → 2 Nd3Ga5O12,-37,-5.3
Sm,3 Sm2O3 + 5 Ga2O3 → 2 Sm3Ga5O12,-37,-5.1
Eu,3 Eu2O3 + 5 Ga2O3 → 2 Eu3Ga5O12,-32,-4.9
Gd,3 Gd2O3 + 5 Ga2O3 → 2 Gd3Ga5O12,-36,-5.0
Tb,3 Tb2O3 + 5 Ga2O3 → 2 Tb3Ga5O12,-36,-4.8
Dy,3 Dy2O3 + 5 Ga2O3 → 2 Dy3Ga5O12,-37,-4.6
Ho,3 Ho2O3 + 5 Ga2O3 → 2 Ho3Ga5O12,-36,-4.7
Er,3 Er2O3 + 5 Ga2O3 → 2 Er3Ga5O12,-36,-4.6
Tm,3 Tm2O3 + 5 Ga2O3 → 2 Tm3Ga5O12,-33,-4.6
Lu,3 Lu2O3 + 5 Ga2O3 → 2 Lu3Ga5O12,-23,-4.5

* * *

## Reactions of FeS with sulfides of the lanthanides (±30 kJ/mol)

| element | reaction | energy per formula unit of product (kJ/mol) | change in volume (%) |
| --- | --- | --- | --- |
| Dy | 2 Dy2S3 + FeS ⟶ Dy4FeS7 | 31 | 5.5 |
| Ho | 2 Ho2S3 + FeS ⟶ Ho4FeS7 | 26 | 5.6 |
| Er | 2 Er2S3 + FeS ⟶ Er4FeS7 | 22 | 5.6 |
| Tm | 2 Tm2S3 + FeS ⟶ Tm4FeS7 | 24 | -9.7 |
| Lu | 2 Lu2S3 + FeS ⟶ Lu4FeS7 | 20 | -9.9 |